Lowest-energy products of mixtures of solids, 0 K (computed, from a machine-learned potential)

2 PuS2 + 2 Cu → Cu2S + Pu2S3   −0.89 ± 0.7 eV
AcCl3 + CoCl2: no products of lower energy found
RuS2 + PdS: no products of lower energy found
AlBr3 + CrBr3: no products of lower energy found
PrF3 + AsF3: no products of lower energy found
NiI2 + ZrI4: no products of lower energy found

3 PuS2 + 4 Gd ⟶ Pu + 4 GdS + 2 PuS   -247 ± 30 kcal/mol
TaBr5 + PrBr3: no products of lower energy found
Dy2Te3 + Sm2Te3: no products of lower energy found
Al2S3 + Tm2S3: no products of lower energy found
CoF3 + RuF3 ⟶ CoF2 + RuF4   -10 ± 1.3 kcal/mol
Gd2Te3 + CdTe: no products of lower energy found
3 TcO2 + 4 Y ⟶ 3 Tc + 2 Y2O3   -598 ± 6 kcal/mol
2 EuBr3 + Sc ⟶ 2 EuBr2 + ScBr2   -98 ± 4 kcal/mol

2 PuS2 + Zn = Pu2S3 + ZnS   -2.15 ± 0.6 eV
4 PrF3 + 3 K = Pr + 3 KPrF4   -0.88 ± 0.4 eV
RuBr3 + CsBr: no products of lower energy found
3 SnF4 + 4 Sm = 3 Sn + 4 SmF3   -31.44 ± 0.4 eV

Polymorphs of Pu3Sc (±3 kJ/mol)

A) I4/mmm, 100.9 Å³ per formula unit, energy above the lowest 0.0 kJ/mol
   Pu: 14 Pu at 3.29–4.66 Å, 4 Sc at 3.29 Å
   Pu: 12 Pu at 3.29–4.66 Å, 4 Sc at 3.29 Å
   Sc: 12 Pu at 3.29 Å

B) Fm-3m, 103.8 Å³ per formula unit, energy above the lowest 23.9 kJ/mol
   Pu: 10 Pu at 3.23–3.73 Å, 4 Sc at 3.23 Å
   Pu: 8 Pu at 3.23 Å, 6 Sc at 3.73 Å
   Sc: 14 Pu at 3.23–3.73 Å

Lowest-energy products of mixtures of solids, 0 K

3 PuSe2 + 2 Zn → Pu3Se4 + 2 ZnSe   −2.59 ± 0.4 eV
3 Ta2O5 + 10 Ho → 6 Ta + 5 Ho2O3   −33.40 ± 0.6 eV
OsBr4 + TaBr5: no products of lower energy found
2 PuF4 + Co → CoF2 + 2 PuF3   −1.88 ± 0.2 eV
5 PbF4 + 4 Ta → 5 Pb + 4 TaF5   −33.00 ± 0.6 eV
ZnTe + PdTe2: no products of lower energy found
NbCl5 + AgCl: no products of lower energy found
P2O5 + In2O3 → 2 InPO4   −3.00 ± 0.2 eV
AcN + Sc → Ac + ScN   −1.94 ± 0.3 eV
AlI3 + RbI: no products of lower energy found

PuSe2 + Zr → PuSe + ZrSe   -45 ± 4 kcal/mol
TcO2 + Cr2O3: no products of lower energy found
2 MnCl2 + Pa → 2 Mn + PaCl4   -20 ± 3 kcal/mol
BI3 + LuI3: no products of lower energy found
Pm2S3 + Cu: no products of lower energy found
LaCl3 + TmCl3: no products of lower energy found

Bond lengths by coordination number

bond	neighbours	average length, median (Å)	average length, middle 80% (Å)	crystals	example
Pu–Se	8	3.04	2.95–3.20	4	Pu3Se4

Lowest-energy products of mixtures of solids, 0 K

PuSe2 + 4 Li -> Pu + 2 Li2Se
Formation energies (kJ/mol): PuSe2 -488.4; Li 0.0; Pu 0.0; Li2Se -420.7.
ΔE = 1×(0.0) + 2×(-420.7) − 1×(-488.4) − 4×(0.0) ≈ -353 ± 30 kJ/mol

TlI + GeI4: no products of lower energy found

Rh2Se3 + CdSe: no products of lower energy found

3 SnSe2 + 4 Sm -> 3 Sn + 2 Sm2Se3
Formation energies (kJ/mol): SnSe2 -125.4; Sm 0.0; Sn 0.0; Sm2Se3 -1049.9.
ΔE = 3×(0.0) + 2×(-1049.9) − 3×(-125.4) − 4×(0.0) ≈ -1724 ± 50 kJ/mol

2 TiBr4 + Hg2Br2 -> 2 HgBr2 + 2 TiBr3
Formation energies (kJ/mol): TiBr4 -606; Hg2Br2 -191; HgBr2 -163; TiBr3 -540.
ΔE = 2×(-163) + 2×(-540) − 2×(-606) − 1×(-191) = -3 ± 10 kJ/mol

GeF2 + Ba -> Ge + BaF2
Formation energies (kJ/mol): GeF2 -626.45; Ba 0.00; Ge 0.00; BaF2 -1213.90.
ΔE = 1×(0.00) + 1×(-1213.90) − 1×(-626.45) − 1×(0.00) ≈ -587 ± 8 kJ/mol

Polymorphs of Pu3Ta (±0.6 kcal/mol)

A) Pm-3m, 92.7 Å³ per formula unit, energy above the lowest 3.4 kcal/mol
   Pu: 14 Pu at 3.20–4.53 Å, 4 Ta at 3.20 Å
   Ta: 12 Pu at 3.20 Å

B) I4/mmm, 90.7 Å³ per formula unit, energy above the lowest 0.0 kcal/mol
   Pu: 14 Pu at 3.16–4.55 Å, 4 Ta at 3.16 Å
   Pu: 12 Pu at 3.16–4.55 Å, 6 Ta at 3.22–4.39 Å
   Ta: 14 Pu at 3.16–4.39 Å

Crystal structure (±1.5 kcal/mol per atom)

### Pu2TcB6
Space group Pbam (No. 55), 36 atoms in the conventional cell
Cell: a = 9.226 Å, b = 11.402 Å, c = 3.664 Å
Pu ×4 at 0.3321 0.9097 0.5000; neighbours 14 B at 2.67–2.78 Å, 3 Tc at 3.05–3.15 Å, 6 Pu at 3.51–3.72 Å
Pu ×4 at 0.9508 0.8840 0.5000; neighbours 12 B at 2.64–2.67 Å, 8 Pu at 2.80–4.61 Å, 2 Tc at 2.93 Å
Tc ×4 at 0.6431 0.8200 0.5000; neighbours 10 B at 2.36–2.39 Å, 5 Pu at 2.93–3.15 Å, 2 Tc at 3.66 Å
B ×4 at 0.5524 0.9321 0.0000; neighbours 3 B at 1.78–1.83 Å, 2 Tc at 2.39 Å, 4 Pu at 2.75–2.78 Å
B ×4 at 0.7449 0.9217 0.0000; neighbours 3 B at 1.73–1.79 Å, 2 Tc at 2.36 Å, 4 Pu at 2.67–2.75 Å
B ×4 at 0.7988 0.7708 0.0000; neighbours 3 B at 1.74–1.84 Å, 2 Tc at 2.39 Å, 4 Pu at 2.64–2.77 Å
B ×4 at 0.6402 0.6877 0.0000; neighbours 3 B at 1.72–1.79 Å, 2 Tc at 2.37 Å, 4 Pu at 2.66–2.78 Å
B ×4 at 0.9866 0.7162 0.0000; neighbours 3 B at 1.79–1.84 Å, 2 Tc at 2.37 Å, 4 Pu at 2.67–2.73 Å
B ×4 at 0.6326 0.5366 0.0000; neighbours 2 B at 1.72 Å, 6 Pu at 2.64–2.67 Å
Volume 96.4 Å³ per formula unit, formation energy -131 kcal/mol